Mixtures of solids and their lowest-energy products at 0 K (calculated)

SnSe + Be -> Sn + BeSe   -108 ± 11 kJ/mol
9 CrCl3 + 7 In -> 9 CrCl2 + In7Cl9   -311 ± 80 kJ/mol
Ho2O3 + Tl2O3: no products of lower energy found

---

3 SnSe2 + 4 Bi ⟶ Bi4Se3 + 3 SnSe
Formation energies (eV): SnSe2 -1.30; Bi 0.00; Bi4Se3 -1.66; SnSe -0.99.
ΔE = 1×(-1.66) + 3×(-0.99) − 3×(-1.30) − 4×(0.00) = -0.73 ± 0.5 eV

Tb2O3 + Cs: no products of lower energy found

4 TlI3 + 3 Zr ⟶ 4 TlI + ZrI2 + 2 ZrI3
Formation energies (eV): TlI3 -1.3424; Zr 0.0000; TlI -1.2798; ZrI2 -3.1180; ZrI3 -4.3834.
ΔE = 4×(-1.2798) + 1×(-3.1180) + 2×(-4.3834) − 4×(-1.3424) − 3×(0.0000) ≈ -11.63 ± 0.4 eV

SiCl4 + Th ⟶ Si + ThCl4
Formation energies (eV): SiCl4 -7.40; Th 0.00; Si 0.00; ThCl4 -12.45.
ΔE = 1×(0.00) + 1×(-12.45) − 1×(-7.40) − 1×(0.00) = -5.05 ± 0.12 eV

TlCl3 + FeCl3: no products of lower energy found

4 BI3 + 3 Ti ⟶ 4 B + 3 TiI4
Formation energies (eV): BI3 -0.4141; Ti 0.0000; B 0.0000; TiI4 -4.0205.
ΔE = 4×(0.0000) + 3×(-4.0205) − 4×(-0.4141) − 3×(0.0000) ≈ -10.41 ± 0.4 eV

Lu2Se3 + HfSe2: no products of lower energy found

BiCl3 + Ce ⟶ Bi + CeCl3
Formation energies (eV): BiCl3 -4.02; Ce 0.00; Bi 0.00; CeCl3 -10.97.
ΔE = 1×(0.00) + 1×(-10.97) − 1×(-4.02) − 1×(0.00) = -6.95 ± 0.1 eV

CsF + Co: no products of lower energy found

K2S + Tl: no products of lower energy found

---

CuT3SnSe7 in P6_3 (No. 173): T = La, Ce, Pr, Nd, Sm, Gd, Tb and Dy (±0.03 eV/atom)

compound,a (Å),c (Å),T–Se distance (Å),formation energy (eV/atom)
CuLa3SnSe7,10.697,6.227,2.96,-1.646
CuCe3SnSe7,10.598,6.195,2.93,-1.609
CuPr3SnSe7,10.528,6.177,2.92,-1.576
CuNd3SnSe7,10.482,6.162,2.90,-1.569
CuSm3SnSe7,10.386,6.184,2.88,-1.537
CuGd3SnSe7,10.287,6.204,2.85,-1.511
CuTb3SnSe7,10.196,6.284,2.84,-1.513
CuDy3SnSe7,10.121,6.359,2.82,-1.524

---

Mixtures of solids and their lowest-energy products at 0 K

3 SnSe + 2 Sm ⟶ 3 Sn + Sm2Se3   -182 ± 7 kcal/mol
Ho2S3 + Tm2S3: no products of lower energy found
CdTe + Sm ⟶ Cd + SmTe   -63 ± 3 kcal/mol
KF + Ru: no products of lower energy found
AgF + NbF5 ⟶ AgNbF6   -16 ± 1.3 kcal/mol
IrF4 + Xe: no products of lower energy found
NaF + Fe: no products of lower energy found
Tb2S3 + Os: no products of lower energy found

---

Relaxed crystal structure

SnSeS
Space group P3m1 (No. 156), 3 atoms in the conventional cell
Cell: a = 3.718 Å, c = 6.000 Å
Sn ×1 at 0.6667 0.3333 0.0079
Se ×1 at 0.3333 0.6667 0.7442
S ×1 at 0.0000 0.0000 0.2479
Volume 71.8 Å³ per formula unit, formation energy -0.460 eV/atom
Same arrangement of atoms: BiTeI, HfTeS

---

Mixtures of solids and their lowest-energy products at 0 K

SnSe + MoSe2: no products of lower energy found
Zr3N4 + NdN: no products of lower energy found
4 GeF2 + 4 CeF4 = 4 CeF3 + Ge3F8 + GeF4   -116 ± 5 kcal/mol
CuS + H2S: no products of lower energy found
2 Rb2O + 7 TcO2 = 3 Tc + 4 RbTcO4   -52 ± 12 kcal/mol
NiO + Cu: no products of lower energy found
MnF2 + SnF4 = MnSnF6   -19 ± 1.3 kcal/mol
MoSe2 + Ru: no products of lower energy found